## Relaxed crystal structures (calculated, ±1.2 kcal/mol per atom)

### Cr2SiC
Space group P6_3/mmc (No. 194), 8 atoms in the conventional cell
Cell: a = 2.867 Å, c = 11.938 Å
Cr ×4 at 0.6667 0.3333 0.9089; neighbours 3 C at 1.98 Å, 3 Si at 2.52 Å, 9 Cr at 2.73–2.87 Å
Si ×2 at 0.6667 0.3333 0.2500; neighbours 6 Cr at 2.52 Å
C ×2 at 0.0000 0.0000 0.0000; neighbours 6 Cr at 1.98 Å
Volume 42.5 Å³ per formula unit, formation energy -12 kcal/mol
Same arrangement of atoms: V2GeC, Sc2GaC, Ti2GaC

---

### MnP2O7
Space group P-1 (No. 2), 20 atoms in the conventional cell
Cell: a = 6.138 Å, b = 6.165 Å, c = 6.769 Å, α = 92.68 °, β = 116.83 °, γ = 90.77 °
Mn ×2 at 0.9130 0.1387 0.2987; neighbours 6 O at 1.82–1.98 Å
P ×2 at 0.3235 0.1216 0.1579; neighbours 4 O at 1.50–1.57 Å
P ×2 at 0.2154 0.3702 0.7797; neighbours 4 O at 1.45–1.61 Å
O ×2 at 0.7798 0.0825 0.9997; neighbours 1 P at 1.54 Å, 1 Mn at 1.82 Å
O ×2 at 0.7700 0.8743 0.6694; neighbours 1 P at 1.52 Å, 1 Mn at 1.86 Å
O ×2 at 0.4023 0.8598 0.7213; neighbours 1 P at 1.50 Å, 1 Mn at 1.88 Å
O ×2 at 0.0525 0.5670 0.7128; neighbours 1 P at 1.53 Å, 1 Mn at 1.83 Å
O ×2 at 0.2099 0.3155 0.0057; neighbours 2 P at 1.57–1.60 Å
O ×2 at 0.0475 0.1680 0.6224; neighbours 1 P at 1.61 Å, 2 Mn at 1.96–1.98 Å
O ×2 at 0.5462 0.6213 0.2151; neighbours 1 P at 1.45 Å
Volume 114.1 Å³ per formula unit, formation energy -493 kcal/mol

---

### CuAlCr4Se8
Space group F-43m (No. 216), 56 atoms in the conventional cell
Cell: a = 10.409 Å
Al ×4 at 0.7500 0.2500 0.2500; neighbours 4 Se at 2.40 Å
Cr ×16 at 0.8713 0.6287 0.1287; neighbours 6 Se at 2.48–2.56 Å
Cu ×4 at 0.5000 0.5000 0.0000; neighbours 4 Se at 2.40 Å
Se ×16 at 0.6330 0.3670 0.8670; neighbours 1 Cu at 2.40 Å, 3 Cr at 2.48 Å
Se ×16 at 0.6172 0.3828 0.3828; neighbours 1 Al at 2.40 Å, 3 Cr at 2.56 Å
Volume 282.0 Å³ per formula unit, formation energy -253 kcal/mol
Same arrangement of atoms: AgAlCr4S8, LiCr4GaS8, CoMnCr4S8, CuCr4GaSe8

---

### PrSiI
Space group P-3m1 (No. 164), 6 atoms in the conventional cell
Cell: a = 4.135 Å, c = 11.603 Å
Pr ×2 at 0.0000 0.0000 0.1717; neighbours 6 Si at 3.06–3.16 Å, 3 I at 3.20 Å
Si ×2 at 0.3333 0.6667 0.0067; neighbours 3 Si at 2.39 Å, 6 Pr at 3.06–3.16 Å
I ×2 at 0.3333 0.6667 0.6448; neighbours 3 Pr at 3.20 Å
Volume 85.9 Å³ per formula unit, formation energy -84 kcal/mol
Same arrangement of atoms: LaGeI, LaSiI

---

### Li7CoMn4O12
Space group P1 (No. 1), 24 atoms in the conventional cell
Cell: a = 2.884 Å, b = 7.635 Å, c = 10.036 Å, α = 110.48 °, β = 91.97 °, γ = 97.30 °
Li ×1 at 0.2244 0.3455 0.8838; neighbours 5 O at 1.96–2.36 Å
Li ×1 at 0.7800 0.6481 0.5969; neighbours 5 O at 1.88–2.20 Å
Li ×1 at 0.4995 0.9999 0.2564; neighbours 6 O at 1.99–2.14 Å
Li ×1 at 0.8359 0.6524 0.0770; neighbours 6 O at 1.94–2.24 Å
Li ×1 at 0.5430 0.0068 0.7413; neighbours 6 O at 1.94–2.48 Å
Li ×1 at 0.1667 0.3534 0.4451; neighbours 6 O at 1.88–2.44 Å
Li ×1 at 0.6904 0.3528 0.6658; neighbours 6 O at 1.98–2.27 Å
Mn ×1 at 0.9606 0.9888 0.9975; neighbours 6 O at 1.86–1.96 Å
Mn ×1 at 0.0325 0.0151 0.5083; neighbours 6 O at 1.77–2.03 Å
Mn ×1 at 0.3503 0.6696 0.3339; neighbours 6 O at 1.88–2.21 Å, 1 Mn at 2.81 Å
Mn ×1 at 0.6453 0.3296 0.1672; neighbours 6 O at 1.89–2.19 Å, 1 Mn at 2.81 Å
Co ×1 at 0.3199 0.6603 0.8306; neighbours 6 O at 1.85–2.01 Å
O ×1 at 0.5154 0.1426 0.9673; neighbours 3 Mn at 1.93–2.00 Å, 2 Li at 2.15–2.24 Å
O ×1 at 0.2424 0.5151 0.6377; neighbours 1 Co at 1.85 Å, 5 Li at 1.88–1.98 Å
O ×1 at 0.9668 0.8353 0.3015; neighbours 3 Mn at 1.88–2.15 Å, 3 Li at 2.02–2.19 Å
O ×1 at 0.2726 0.4983 0.1335; neighbours 3 Mn at 1.89–2.19 Å, 3 Li at 2.02–2.36 Å
O ×1 at 0.8748 0.8244 0.8084; neighbours 1 Mn at 1.86 Å, 2 Co at 1.96 Å, 3 Li at 2.06–2.48 Å
O ×1 at 0.5747 0.1498 0.4645; neighbours 2 Mn at 1.90 Å, 4 Li at 1.99–2.22 Å
O ×1 at 0.7762 0.5203 0.8714; neighbours 2 Co at 1.92 Å, 4 Li at 1.94–2.00 Å
O ×1 at 0.4760 0.8499 0.5288; neighbours 3 Mn at 1.95–1.97 Å, 2 Li at 2.04–2.16 Å
O ×1 at 0.0242 0.1552 0.1924; neighbours 3 Mn at 1.90–2.17 Å, 3 Li at 2.06–2.44 Å
O ×1 at 0.4148 0.8442 0.0325; neighbours 2 Mn at 1.91 Å, 1 Co at 2.01 Å, 3 Li at 2.13–2.24 Å
O ×1 at 0.0917 0.1479 0.6939; neighbours 1 Mn at 1.77 Å, 5 Li at 1.94–2.27 Å
O ×1 at 0.7220 0.4949 0.3645; neighbours 3 Mn at 1.91–2.21 Å, 3 Li at 2.09–2.20 Å
Volume 204.6 Å³ per formula unit, formation energy -1140 kcal/mol

---

### Mg2CdHg
Space group I4/mmm (No. 139), 8 atoms in the conventional cell
Cell: a = 4.874 Å, c = 6.820 Å
Mg ×4 at 0.5000 0.0000 0.2500; neighbours 4 Hg at 2.97 Å, 4 Cd at 2.97 Å, 6 Mg at 3.41–3.45 Å
Cd ×2 at 0.5000 0.5000 0.5000; neighbours 8 Mg at 2.97 Å, 6 Hg at 3.41–3.45 Å
Hg ×2 at 0.5000 0.5000 0.0000; neighbours 8 Mg at 2.97 Å, 6 Cd at 3.41–3.45 Å
Volume 81.0 Å³ per formula unit, formation energy -17 kcal/mol
Same arrangement of atoms: Mg2AuCd, Ba2SrNp, TiCuAu2, DyYIr2

---

### ScIr2Ga
Space group Fm-3m (No. 225), 16 atoms in the conventional cell
Cell: a = 6.193 Å
Sc ×4 at 0.0000 0.0000 0.5000; neighbours 8 Ir at 2.68 Å, 6 Ga at 3.10 Å
Ga ×4 at 0.0000 0.0000 0.0000; neighbours 8 Ir at 2.68 Å, 6 Sc at 3.10 Å
Ir ×8 at 0.7500 0.2500 0.7500; neighbours 4 Sc at 2.68 Å, 4 Ga at 2.68 Å, 6 Ir at 3.10 Å
Volume 59.4 Å³ per formula unit, formation energy -77 kcal/mol
Same arrangement of atoms: Ta2WRh, Ti2MoNi, TiRh2Zn, VRu2Sn

---

### Na3CaHfP3O12
Space group Cc (No. 9), 80 atoms in the conventional cell
Cell: a = 15.550 Å, b = 9.047 Å, c = 8.959 Å, β = 124.10 °
Na ×4 at 0.2495 0.7783 0.4890; neighbours 6 O at 2.34–2.59 Å
Na ×4 at 0.5063 0.8843 0.7439; neighbours 7 O at 2.37–2.87 Å
Na ×4 at 0.8230 0.0581 0.9058; neighbours 8 O at 2.34–3.05 Å
Ca ×4 at 0.3945 0.7558 0.3547; neighbours 6 O at 2.16–2.37 Å
Hf ×4 at 0.6030 0.7413 0.1500; neighbours 6 O at 2.01–2.16 Å
P ×4 at 0.4979 0.5488 0.7717; neighbours 4 O at 1.49–1.57 Å
P ×4 at 0.6460 0.0910 0.0505; neighbours 4 O at 1.50–1.58 Å
P ×4 at 0.3549 0.1234 0.4451; neighbours 4 O at 1.50–1.57 Å
O ×4 at 0.3513 0.9582 0.4684; neighbours 1 P at 1.51 Å, 2 Na at 2.35–2.38 Å, 1 Ca at 2.37 Å
O ×4 at 0.6581 0.9188 0.0628; neighbours 1 P at 1.57 Å, 1 Hf at 2.16 Å, 3 Na at 2.50–2.69 Å
O ×4 at 0.5508 0.4305 0.7196; neighbours 1 P at 1.57 Å, 1 Hf at 2.01 Å, 1 Na at 3.05 Å
O ×4 at 0.9411 0.9752 0.8414; neighbours 1 P at 1.49 Å, 1 Ca at 2.24 Å, 1 Na at 2.34 Å
O ×4 at 0.7349 0.1562 0.2250; neighbours 1 P at 1.51 Å, 1 Ca at 2.26 Å, 2 Na at 2.40–2.50 Å
O ×4 at 0.2585 0.1746 0.2591; neighbours 1 P at 1.56 Å, 1 Hf at 2.13 Å, 2 Na at 2.38–2.67 Å
O ×4 at 0.6438 0.1345 0.8775; neighbours 1 P at 1.58 Å, 1 Hf at 2.09 Å, 2 Na at 2.74–2.87 Å
O ×4 at 0.3553 0.2153 0.5845; neighbours 1 P at 1.50 Å, 1 Ca at 2.16 Å, 1 Na at 2.47 Å
O ×4 at 0.5441 0.1302 0.0219; neighbours 1 P at 1.50 Å, 1 Ca at 2.19 Å, 1 Na at 2.37 Å
O ×4 at 0.4561 0.1671 0.4560; neighbours 1 P at 1.57 Å, 1 Hf at 2.12 Å, 1 Na at 2.47 Å
O ×4 at 0.4240 0.6467 0.6118; neighbours 1 P at 1.52 Å, 1 Ca at 2.30 Å, 3 Na at 2.44–2.58 Å
O ×4 at 0.5870 0.6468 0.9211; neighbours 1 P at 1.56 Å, 1 Hf at 2.10 Å, 2 Na at 2.34–2.55 Å
Volume 260.9 Å³ per formula unit, formation energy -1338 kcal/mol